## Crystal structure (calculated, ±0.03 eV per atom)

Ba8Dy3Pt4O18
Space group Pm-3m (No. 221), 33 atoms in the conventional cell
Cell: a = 8.359 Å
Ba ×8 at 0.2368 0.2368 0.2368; neighbours 9 O at 2.80–2.97 Å
Dy ×3 at 0.5000 0.0000 0.0000; neighbours 6 O at 2.18 Å
Pt ×1 at 0.0000 0.0000 0.0000; neighbours 6 O at 1.99 Å
Pt ×3 at 0.0000 0.5000 0.5000; neighbours 4 O at 2.00 Å
O ×6 at 0.2377 0.0000 0.0000; neighbours 1 Pt at 1.99 Å, 1 Dy at 2.19 Å, 4 Ba at 2.80 Å
O ×12 at 0.2612 0.5000 0.0000; neighbours 1 Pt at 2.00 Å, 1 Dy at 2.18 Å, 4 Ba at 2.97 Å
Volume 584.1 Å³ per formula unit, formation energy -84.62 eV per formula unit